## Crystal structures (calculated, ±3 kJ/mol per atom)

### Sr4FeRh2O9
Space group P321 (No. 150), 48 atoms in the conventional cell
Cell: a = 9.598 Å, c = 7.934 Å
Sr ×3 at 0.6743 0.6743 0.5000; neighbours 10 O at 2.49–3.09 Å
Sr ×6 at 0.6962 0.0286 0.2449; neighbours 9 O at 2.40–3.16 Å
Sr ×3 at 0.6348 0.6348 0.0000; neighbours 8 O at 2.43–2.69 Å
Fe ×2 at 0.6667 0.3333 0.7636; neighbours 6 O at 2.04–2.11 Å, 1 Rh at 2.67 Å
Fe ×1 at 0.0000 0.0000 0.0000; neighbours 6 O at 2.07 Å
Rh ×2 at 0.6667 0.3333 0.4276; neighbours 6 O at 1.97–2.06 Å, 1 Rh at 2.56 Å, 1 Fe at 2.67 Å
Rh ×2 at 0.0000 0.0000 0.3391; neighbours 6 O at 1.99–2.02 Å, 1 Rh at 2.55 Å
Rh ×2 at 0.6667 0.3333 0.1052; neighbours 6 O at 2.00–2.05 Å, 1 Rh at 2.56 Å
O ×6 at 0.8439 0.3534 0.2654; neighbours 2 Rh at 2.05 Å, 4 Sr at 2.49–2.71 Å
O ×3 at 0.1636 0.1636 0.5000; neighbours 2 Rh at 2.02 Å, 4 Sr at 2.52–2.71 Å
O ×6 at 0.0067 0.1619 0.1774; neighbours 1 Rh at 1.99 Å, 1 Fe at 2.07 Å, 4 Sr at 2.43–3.02 Å
O ×6 at 0.3121 0.5015 0.4109; neighbours 1 Rh at 1.97 Å, 1 Fe at 2.04 Å, 4 Sr at 2.40–3.16 Å
O ×6 at 0.3164 0.4984 0.0549; neighbours 1 Rh at 2.00 Å, 1 Fe at 2.11 Å, 4 Sr at 2.46–2.83 Å
Volume 211.0 Å³ per formula unit, formation energy -3438 kJ/mol

### Sr4FeRuO8
Space group Cmmm (No. 65), 28 atoms in the conventional cell
Cell: a = 5.506 Å, b = 12.493 Å, c = 5.506 Å
Sr ×4 at 0.5000 0.8549 0.5000; neighbours 9 O at 2.43–2.76 Å
Sr ×4 at 0.0000 0.8563 0.0000; neighbours 9 O at 2.46–2.76 Å
Fe ×2 at 0.0000 0.0000 0.5000; neighbours 6 O at 1.98–2.01 Å
Ru ×2 at 0.0000 0.5000 0.0000; neighbours 6 O at 1.91–1.99 Å
O ×8 at 0.7466 0.0000 0.7548; neighbours 1 Ru at 1.91 Å, 1 Fe at 1.98 Å, 4 Sr at 2.64–2.66 Å
O ×4 at 0.5000 0.6607 0.5000; neighbours 1 Fe at 2.01 Å, 5 Sr at 2.43–2.76 Å
O ×4 at 0.0000 0.6590 0.0000; neighbours 1 Ru at 1.99 Å, 5 Sr at 2.46–2.76 Å
Volume 189.4 Å³ per formula unit, formation energy -3352 kJ/mol

### Sr3FeRuO7
Space group I4mm (No. 107), 24 atoms in the conventional cell
Cell: a = 3.872 Å, c = 20.564 Å
Sr ×2 at 0.5000 0.5000 0.1861; neighbours 9 O at 2.39–2.74 Å
Sr ×2 at 0.0000 0.0000 0.3174; neighbours 9 O at 2.54–2.76 Å
Sr ×2 at 0.0000 0.0000 0.4917; neighbours 12 O at 2.62–2.94 Å
Fe ×2 at 0.5000 0.5000 0.3974; neighbours 6 O at 1.94–2.23 Å
Ru ×2 at 0.0000 0.0000 0.0970; neighbours 6 O at 1.88–1.99 Å
O ×4 at 0.0000 0.5000 0.4055; neighbours 2 Fe at 1.94 Å, 4 Sr at 2.62–2.65 Å
O ×4 at 0.5000 0.0000 0.0990; neighbours 2 Ru at 1.94 Å, 4 Sr at 2.64–2.94 Å
O ×2 at 0.5000 0.5000 0.3022; neighbours 1 Fe at 1.96 Å, 5 Sr at 2.39–2.76 Å
O ×2 at 0.0000 0.0000 0.1937; neighbours 1 Ru at 1.99 Å, 5 Sr at 2.54–2.74 Å
O ×2 at 0.0000 0.0000 0.0056; neighbours 1 Ru at 1.88 Å, 1 Fe at 2.23 Å, 4 Sr at 2.75 Å
Volume 154.2 Å³ per formula unit, formation energy -2693 kJ/mol


Sr8Fe2Ru2O13
Space group C2/m (No. 12), 50 atoms in the conventional cell
Cell: a = 11.611 Å, b = 12.847 Å, c = 5.354 Å, β = 114.54 °
Sr ×8 at 0.6236 0.1532 0.8676
Sr ×8 at 0.3742 0.6450 0.6300
Fe ×4 at 0.8755 0.0000 0.1278
Ru ×4 at 0.3784 0.0000 0.6350
O ×8 at 0.6379 0.3445 0.8635
O ×8 at 0.3772 0.8371 0.6307
O ×2 at 0.5000 0.0000 0.0000
O ×4 at 0.7335 0.0000 0.7477
O ×2 at 0.0000 0.0000 0.5000
O ×2 at 0.0000 0.0000 0.0000
Volume 363.3 Å³ per formula unit, formation energy -5881 kJ/mol

Sr2FeRuO6
Space group Fm-3m (No. 225), 40 atoms in the conventional cell
Cell: a = 7.810 Å
Sr ×8 at 0.7500 0.7500 0.2500
Fe ×4 at 0.5000 0.5000 0.0000
Ru ×4 at 0.5000 0.0000 0.0000
O ×24 at 0.5000 0.0000 0.2471
Volume 119.1 Å³ per formula unit, formation energy -2115 kJ/mol
Same arrangement of atoms: Rb2TbAuCl6, K2AgAlCl6, Ba2TbSbO6, Ba2ZnTeO6